## Relaxed crystal structures (calculated, machine-learned potential, ±5 kJ/mol per atom)

### FeU2Se5
Space group C2/c (No. 15), 32 atoms in the conventional cell
Cell: a = 15.206 Å, b = 6.538 Å, c = 7.373 Å, β = 97.05 °
U ×8 at 0.3946 0.7157 0.4158
Fe ×4 at 0.2500 0.7500 0.0000
Se ×4 at 0.5000 0.4140 0.2500
Se ×8 at 0.4116 0.8819 0.0715
Se ×8 at 0.2192 0.9152 0.3139
Volume 181.9 Å³ per formula unit, formation energy -974 kJ/mol

### CaMg6B
Space group Pm (No. 6), 8 atoms in the conventional cell
Cell: a = 6.880 Å, b = 3.422 Å, c = 7.812 Å, β = 105.73 °
Ca ×1 at 0.7388 0.0000 0.5510
Mg ×1 at 0.4321 0.0000 0.1108
Mg ×1 at 0.9026 0.0000 0.2104
Mg ×1 at 0.2688 0.0000 0.6806
Mg ×1 at 0.0643 0.5000 0.9167
Mg ×1 at 0.6281 0.5000 0.9023
Mg ×1 at 0.3086 0.5000 0.3694
B ×1 at 0.6567 0.5000 0.2588
Volume 177.0 Å³ per formula unit, formation energy 116 kJ/mol